Relaxed crystal structures (computed, ±5 kJ/mol per atom)

### Ce2RhGe3
Space group Imm2 (No. 44), 12 atoms in the conventional cell
Cell: a = 4.041 Å, b = 4.312 Å, c = 14.785 Å
Ce ×2 at 0.0000 0.0000 0.8775; neighbours 2 Rh at 3.13 Å, 10 Ge at 3.19–3.39 Å, 8 Ce at 4.04–4.31 Å
Ce ×2 at 0.5000 0.0000 0.6238; neighbours 8 Ge at 3.12–3.34 Å, 4 Rh at 3.21 Å, 8 Ce at 4.04–4.31 Å
Ge ×2 at 0.5000 0.5000 0.7960; neighbours 3 Ge at 2.46 Å, 6 Ce at 3.19–3.34 Å
Ge ×2 at 0.5000 0.5000 0.9629; neighbours 2 Rh at 2.43 Å, 1 Ge at 2.47 Å, 6 Ce at 3.12–3.21 Å
Ge ×2 at 0.0000 0.5000 0.7007; neighbours 1 Rh at 2.39 Å, 2 Ge at 2.46 Å, 6 Ce at 3.17–3.39 Å
Rh ×2 at 0.0000 0.5000 0.5388; neighbours 3 Ge at 2.39–2.43 Å, 6 Ce at 3.13–3.21 Å
Volume 128.8 Å³ per formula unit, formation energy −531 kJ/mol

### Cs2InBiI6
Space group Fm-3m (No. 225), 40 atoms in the conventional cell
Cell: a = 12.284 Å
Cs ×8 at 0.7500 0.2500 0.2500; neighbours 12 I at 4.34 Å
In ×4 at 0.5000 0.5000 0.5000; neighbours 6 I at 3.08 Å
Bi ×4 at 0.0000 0.5000 0.5000; neighbours 6 I at 3.06 Å
I ×24 at 0.2493 0.0000 0.0000; neighbours 1 Bi at 3.06 Å, 1 In at 3.08 Å, 4 Cs at 4.34 Å
Volume 463.4 Å³ per formula unit, formation energy −954 kJ/mol

### KCr2S4
Space group Pnma (No. 62), 28 atoms in the conventional cell
Cell: a = 13.179 Å, b = 3.395 Å, c = 13.281 Å
K ×4 at 0.6029 0.7500 0.8451; neighbours 8 S at 3.08–3.42 Å
Cr ×4 at 0.6041 0.2500 0.5353; neighbours 6 S at 2.36–2.43 Å
Cr ×4 at 0.6987 0.2500 0.1014; neighbours 5 S at 2.22–2.35 Å
S ×4 at 0.5826 0.7500 0.0831; neighbours 2 Cr at 2.30 Å, 3 K at 3.13–3.17 Å
S ×4 at 0.4977 0.2500 0.3923; neighbours 3 Cr at 2.36 Å, 1 K at 3.42 Å
S ×4 at 0.7101 0.2500 0.6830; neighbours 3 Cr at 2.35–2.41 Å, 2 K at 3.08 Å
S ×4 at 0.7121 0.7500 0.4596; neighbours 3 Cr at 2.22–2.43 Å, 2 K at 3.34 Å
Volume 148.5 Å³ per formula unit, formation energy −611 kJ/mol

### Li2Mn2OF6
Space group P-1 (No. 2), 22 atoms in the conventional cell
Cell: a = 5.525 Å, b = 6.856 Å, c = 7.216 Å, α = 63.08 °, β = 71.68 °, γ = 79.20 °
Li ×2 at 0.6877 0.6084 0.7913; neighbours 5 F at 1.89–2.20 Å, 1 O at 2.42 Å
Li ×2 at 0.2086 0.8691 0.9200; neighbours 6 F at 1.98–2.22 Å
Mn ×2 at 0.7776 0.1373 0.5917; neighbours 5 F at 1.84–2.16 Å, 1 O at 1.89 Å
Mn ×2 at 0.6616 0.5827 0.2793; neighbours 4 F at 1.84–2.14 Å, 2 O at 1.92 Å
O ×2 at 0.5012 0.6800 0.5029; neighbours 3 Mn at 1.89–1.92 Å, 1 Li at 2.42 Å
F ×2 at 0.9778 0.3792 0.3891; neighbours 1 Li at 1.89 Å, 2 Mn at 1.89–2.14 Å
F ×2 at 0.5795 0.8985 0.7587; neighbours 1 Mn at 1.84 Å, 2 Li at 1.89–2.01 Å
F ×2 at 0.8425 0.8299 0.0940; neighbours 1 Mn at 1.84 Å, 2 Li at 1.99–2.01 Å
F ×2 at 0.6846 0.2806 0.8092; neighbours 2 Li at 1.98–2.20 Å, 2 Mn at 2.10–2.12 Å
F ×2 at 0.9248 0.0260 0.3384; neighbours 2 Mn at 1.88–2.16 Å, 1 Li at 2.00 Å
F ×2 at 0.7140 0.4620 0.0782; neighbours 3 Li at 1.89–2.22 Å, 1 Mn at 1.90 Å
Volume 115.5 Å³ per formula unit, formation energy −2972 kJ/mol

### Li3Cu4CrO8
Space group P-1 (No. 2), 16 atoms in the conventional cell
Cell: a = 5.578 Å, b = 5.642 Å, c = 6.026 Å, α = 117.49 °, β = 116.55 °, γ = 90.86 °
Li ×1 at 0.0000 0.0000 0.5000; neighbours 6 O at 2.04–2.19 Å
Li ×1 at 0.5000 0.0000 0.0000; neighbours 4 O at 2.00–2.07 Å
Li ×1 at 0.0000 0.5000 0.5000; neighbours 6 O at 2.05–2.16 Å
Cr ×1 at 0.0000 0.5000 0.0000; neighbours 6 O at 1.96–1.99 Å
Cu ×1 at 0.5000 0.5000 0.0000; neighbours 4 O at 1.87–1.89 Å
Cu ×1 at 0.0000 0.0000 0.0000; neighbours 6 O at 1.93–2.14 Å
Cu ×1 at 0.5000 0.0000 0.5000; neighbours 6 O at 1.95–2.44 Å
Cu ×1 at 0.5000 0.5000 0.5000; neighbours 4 O at 1.85 Å
O ×2 at 0.2441 0.7001 0.4301; neighbours 2 Cu at 1.85–1.95 Å, 1 Cr at 1.99 Å, 2 Li at 2.05–2.19 Å
O ×2 at 0.7719 0.7591 0.0567; neighbours 2 Cu at 1.89–2.09 Å, 1 Cr at 1.96 Å, 2 Li at 2.04–2.07 Å
O ×2 at 0.7513 0.2850 0.0312; neighbours 3 Cu at 1.87–2.44 Å, 1 Cr at 1.96 Å, 2 Li at 2.00–2.16 Å
O ×2 at 0.2387 0.2199 0.4191; neighbours 3 Cu at 1.86–1.97 Å, 2 Li at 2.11–2.15 Å
Volume 144.5 Å³ per formula unit, formation energy −2175 kJ/mol

### KEuMn4O12
Space group P1 (No. 1), 18 atoms in the conventional cell
Cell: a = 6.052 Å, b = 6.095 Å, c = 6.735 Å, α = 89.93 °, β = 89.98 °, γ = 68.75 °
K ×1 at 0.0252 0.0036 0.0343; neighbours 11 O at 2.58–3.41 Å
Eu ×1 at 0.5291 0.5472 0.5350; neighbours 9 O at 2.26–3.05 Å
Mn ×1 at 0.5587 0.0624 0.7446; neighbours 5 O at 1.65–1.89 Å
Mn ×1 at 0.5216 0.0391 0.2566; neighbours 5 O at 1.65–1.94 Å
Mn ×1 at 0.0285 0.5094 0.2506; neighbours 5 O at 1.69–1.90 Å
Mn ×1 at 0.0436 0.5573 0.7417; neighbours 5 O at 1.66–1.88 Å
O ×1 at 0.1683 0.7568 0.7171; neighbours 1 Mn at 1.66 Å, 1 Eu at 2.43 Å, 1 K at 2.58 Å
O ×1 at 0.7584 0.1869 0.7249; neighbours 1 Mn at 1.65 Å, 1 Eu at 2.48 Å, 1 K at 2.62 Å
O ×1 at 0.6557 0.2291 0.2878; neighbours 1 Mn at 1.65 Å, 1 Eu at 2.46 Å, 1 K at 2.75 Å
O ×1 at 0.2268 0.6418 0.2886; neighbours 1 Mn at 1.69 Å, 1 Eu at 2.38 Å, 1 K at 2.71 Å
O ×1 at 0.3272 0.3277 0.6521; neighbours 2 Mn at 1.82–1.88 Å, 1 Eu at 2.26 Å
O ×1 at 0.7405 0.7456 0.8070; neighbours 2 Mn at 1.83–1.89 Å, 1 Eu at 2.75 Å, 1 K at 3.12 Å
O ×1 at 0.7291 0.7466 0.1926; neighbours 2 Mn at 1.82–1.90 Å, 1 K at 2.97 Å, 1 Eu at 3.05 Å
O ×1 at 0.2170 0.1941 0.2926; neighbours 2 Mn at 1.76–1.87 Å, 1 K at 2.59 Å
O ×1 at 0.4412 0.0891 0.9768; neighbours 2 Mn at 1.70–1.94 Å, 2 K at 2.78–3.40 Å
O ×1 at 0.5313 0.9241 0.5125; neighbours 2 Mn at 1.81–1.85 Å, 1 Eu at 2.31 Å
O ×1 at 0.0758 0.4324 0.9763; neighbours 2 Mn at 1.73–1.90 Å, 2 K at 2.77–3.41 Å
O ×1 at 0.9208 0.5057 0.5086; neighbours 2 Mn at 1.81–1.86 Å, 1 Eu at 2.30 Å
Volume 231.5 Å³ per formula unit, formation energy −2795 kJ/mol

### H12Cl2O13
Space group P2_1/c (No. 14), 108 atoms in the conventional cell
Cell: a = 10.905 Å, b = 7.079 Å, c = 15.158 Å, β = 124.78 °
H ×4 at 0.4228 0.5779 0.3880; neighbours 1 O at 1.00 Å
H ×4 at 0.4469 0.9196 0.0605; neighbours 1 O at 1.02 Å
H ×4 at 0.5719 0.9206 0.1920; neighbours 1 O at 1.01 Å
H ×4 at 0.6323 0.6562 0.2704; neighbours 1 O at 0.98 Å
H ×4 at 0.5976 0.8091 0.3273; neighbours 1 O at 0.97 Å
H ×4 at 0.8295 0.8227 0.3728; neighbours 1 O at 1.00 Å
H ×4 at 0.9908 0.7620 0.3921; neighbours 1 O at 1.03 Å
H ×4 at 0.9318 0.9827 0.3742; neighbours 1 O at 0.98 Å
H ×4 at 0.0115 0.5780 0.2978; neighbours 1 O at 0.98 Å
H ×4 at 0.0837 0.5035 0.4138; neighbours 1 O at 0.97 Å
H ×4 at 0.2532 0.6711 0.4152; neighbours 1 O at 0.98 Å
H ×4 at 0.3815 0.8196 0.4591; neighbours 1 O at 0.97 Å
Cl ×4 at 0.7773 0.6655 0.0949; neighbours 4 O at 1.44 Å
Cl ×4 at 0.2510 0.8068 0.1711; neighbours 4 O at 1.43–1.46 Å
O ×4 at 0.8175 0.7609 0.0311; neighbours 1 Cl at 1.44 Å
O ×4 at 0.6314 0.5828 0.0248; neighbours 1 Cl at 1.44 Å
O ×4 at 0.8846 0.5170 0.1568; neighbours 1 Cl at 1.45 Å
O ×4 at 0.7770 0.7970 0.1669; neighbours 1 Cl at 1.44 Å
O ×4 at 0.1459 0.9387 0.0926; neighbours 1 Cl at 1.43 Å
O ×4 at 0.3707 0.9102 0.2639; neighbours 1 Cl at 1.46 Å
O ×4 at 0.3128 0.6912 0.1279; neighbours 1 Cl at 1.43 Å
O ×4 at 0.1795 0.6879 0.2070; neighbours 1 Cl at 1.45 Å
O ×4 at 0.5115 0.0034 0.1260; neighbours 3 H at 1.00 Å
O ×4 at 0.6484 0.7888 0.2926; neighbours 2 H at 0.97 Å
O ×4 at 0.9357 0.8617 0.4072; neighbours 3 H at 0.98–1.03 Å
O ×4 at 0.0707 0.6168 0.3730; neighbours 2 H at 0.97 Å
O ×4 at 0.3615 0.6843 0.4510; neighbours 2 H at 0.97 Å
Volume 240.3 Å³ per formula unit, formation energy −1913 kJ/mol

### AgTiF6
Space group P-1 (No. 2), 8 atoms in the conventional cell
Cell: a = 5.037 Å, b = 5.145 Å, c = 5.471 Å, α = 64.27 °, β = 89.22 °, γ = 61.09 °
Ti ×1 at 0.5000 0.0000 0.5000; neighbours 6 F at 1.82–1.89 Å
Ag ×1 at 0.0000 0.0000 0.0000; neighbours 6 F at 2.09–2.43 Å
F ×2 at 0.1387 0.1333 0.2622; neighbours 1 Ti at 1.89 Å, 1 Ag at 2.09 Å
F ×2 at 0.5608 0.5800 0.7136; neighbours 1 Ti at 1.82 Å, 1 Ag at 2.43 Å
F ×2 at 0.2549 0.1509 0.7284; neighbours 1 Ti at 1.89 Å, 1 Ag at 2.09 Å
Volume 108.3 Å³ per formula unit, formation energy −2012 kJ/mol